## Crystal structures (computed, from a machine-learned potential, ±0.04 eV per atom)

### KCeAgTe4
Space group Pmn2_1 (No. 31), 14 atoms in the conventional cell
Cell: a = 4.427 Å, b = 21.525 Å, c = 4.426 Å
K ×2 at 0.0000 0.6480 0.5206; neighbours 8 Te at 3.43–3.74 Å, 4 Ag at 3.88 Å, 4 K at 4.43 Å
Ce ×2 at 0.0000 0.0968 0.5086; neighbours 9 Te at 3.26–3.35 Å, 4 Ce at 4.43 Å
Ag ×2 at 0.5000 0.5000 0.5221; neighbours 4 Te at 2.84 Å, 4 Ag at 3.13 Å, 4 K at 3.88 Å
Te ×2 at 0.0000 0.9450 0.5085; neighbours 5 Ce at 3.26 Å
Te ×2 at 0.0000 0.4171 0.5216; neighbours 4 Ag at 2.84 Å, 4 K at 3.43 Å
Te ×2 at 0.5000 0.7864 0.5095; neighbours 4 Te at 3.13 Å, 2 Ce at 3.35 Å, 2 K at 3.71 Å
Te ×2 at 0.5000 0.2135 0.5097; neighbours 4 Te at 3.13 Å, 2 Ce at 3.35 Å, 2 K at 3.68–3.74 Å
Volume 210.9 Å³ per formula unit, formation energy -7.09 eV per formula unit

### NpTe3
Space group Cmcm (No. 63), 16 atoms in the conventional cell
Cell: a = 4.334 Å, b = 25.266 Å, c = 4.335 Å
Np ×4 at 0.0000 0.8326 0.2500; neighbours 9 Te at 3.20–3.26 Å, 4 Np at 4.33 Å
Te ×4 at 0.5000 0.5708 0.2500; neighbours 4 Te at 3.06 Å, 2 Np at 3.26 Å
Te ×4 at 0.5000 0.9290 0.2500; neighbours 4 Te at 3.06 Å, 2 Np at 3.26 Å
Te ×4 at 0.0000 0.7045 0.2500; neighbours 5 Np at 3.20–3.24 Å
Volume 118.7 Å³ per formula unit, formation energy -3.66 eV per formula unit